Crystal structures (calculated, machine-learned potential, ±0.05 eV per atom)

### MgPt2
Space group P-62m (No. 189), 6 atoms in the conventional cell
Cell: a = 4.830 Å, c = 4.499 Å
Mg ×2 at 0.3333 0.6667 0.0000
Pt ×1 at 0.0000 0.0000 0.0000
Pt ×3 at 0.0000 0.3332 0.5000
Volume 45.5 Å³ per formula unit, formation energy -1.57 eV per formula unit

### MgPt
Space group P2_13 (No. 198), 8 atoms in the conventional cell
Cell: a = 5.011 Å
Mg ×4 at 0.6556 0.8444 0.1556
Pt ×4 at 0.3527 0.1473 0.8527
Volume 31.5 Å³ per formula unit, formation energy -1.28 eV per formula unit